# Crystal structures (computed, ±0.05 eV/atom)

### CuH2C2O4
Space group Pbca (No. 61), 72 atoms in the conventional cell
Cell: a = 6.991 Å, b = 9.677 Å, c = 11.600 Å
Cu ×8 at 0.2901 0.5164 0.5637
H ×8 at 0.4314 0.8403 0.6986
H ×8 at 0.3238 0.5957 0.8295
C ×8 at 0.8269 0.7161 0.9115
C ×8 at 0.7052 0.5242 0.6840
O ×8 at 0.4382 0.7593 0.1789
O ×8 at 0.3792 0.5286 0.4008
O ×8 at 0.3438 0.9955 0.7139
O ×8 at 0.2506 0.6871 0.0352
Volume 98.1 Å³ per formula unit, formation energy -0.828 eV/atom

### CuH2C2O4
Space group Pbca (No. 61), 72 atoms in the conventional cell
Cell: a = 6.090 Å, b = 14.196 Å, c = 8.829 Å
Cu ×8 at 0.9983 0.8854 0.9438
H ×8 at 0.0286 0.0368 0.6857
H ×8 at 0.1669 0.7398 0.7510
C ×8 at 0.1537 0.9825 0.6729
C ×8 at 0.2298 0.7228 0.8637
O ×8 at 0.1534 0.9105 0.7550
O ×8 at 0.1878 0.7764 0.9733
O ×8 at 0.2007 0.0050 0.0728
O ×8 at 0.1573 0.1487 0.8730
Volume 95.4 Å³ per formula unit, formation energy -0.942 eV/atom